Crystal structures (calculated, from a machine-learned potential, ±0.03 eV/atom)

Li4Ni3Mn3W2O16
Space group Cm (No. 8), 56 atoms in the conventional cell
Cell: a = 10.231 Å, b = 5.749 Å, c = 9.568 Å, β = 91.75 °
Li ×2 at 0.8409 0.5000 0.9045
Li ×2 at 0.5026 0.5000 0.9865
Li ×2 at 0.9852 0.0000 0.4904
Li ×2 at 0.6590 0.0000 0.4117
Mn ×4 at 0.9140 0.7467 0.2167
Mn ×2 at 0.8258 0.0000 0.7175
Ni ×2 at 0.6732 0.5000 0.2142
Ni ×4 at 0.5810 0.2450 0.7121
W ×2 at 0.8128 0.5000 0.4922
W ×2 at 0.6660 0.0000 0.9835
O ×4 at 0.9032 0.7450 0.5926
O ×2 at 0.9764 0.5000 0.3431
O ×2 at 0.8422 0.5000 0.1106
O ×2 at 0.5004 0.5000 0.3037
O ×2 at 0.9909 0.0000 0.8023
O ×4 at 0.7558 0.7249 0.3569
O ×2 at 0.8407 0.0000 0.0924
O ×2 at 0.6630 0.5000 0.5871
O ×4 at 0.7538 0.2141 0.8418
O ×2 at 0.6721 0.0000 0.6117
O ×4 at 0.6040 0.2459 0.0807
O ×2 at 0.5252 0.0000 0.8551
Volume 281.2 Å³ per formula unit, formation energy -2.003 eV/atom

---

Li2MnO3
Space group C2/m (No. 12), 24 atoms in the conventional cell
Cell: a = 9.570 Å, b = 2.822 Å, c = 8.033 Å, β = 114.93 °
Li ×4 at 0.8306 0.5000 0.6497
Li ×2 at 0.5000 0.5000 0.0000
Li ×2 at 0.5000 0.5000 0.5000
Mn ×4 at 0.6668 0.0000 0.8209
O ×4 at 0.0220 0.0000 0.7626
O ×4 at 0.8271 0.5000 0.3960
O ×4 at 0.6804 0.0000 0.0808
Volume 49.2 Å³ per formula unit, formation energy -2.161 eV/atom

---

LiMn2O4
Space group P1 (No. 1), 42 atoms in the conventional cell
Cell: a = 6.449 Å, b = 6.476 Å, c = 10.740 Å, α = 94.15 °, β = 105.93 °, γ = 98.26 °
Li ×1 at 0.4901 0.9931 0.1357
Li ×1 at 0.3699 0.8747 0.3617
Li ×1 at 0.2198 0.7232 0.8689
Li ×1 at 0.0196 0.5214 0.3684
Li ×1 at 0.8584 0.3670 0.8768
Li ×1 at 0.6242 0.1091 0.6244
Mn ×1 at 0.9169 0.9174 0.2545
Mn ×1 at 0.8496 0.8177 0.5052
Mn ×1 at 0.6684 0.6651 0.0021
Mn ×1 at 0.7455 0.7516 0.7508
Mn ×1 at 0.5769 0.5845 0.2477
Mn ×1 at 0.5199 0.4862 0.5036
Mn ×1 at 0.3208 0.3403 0.9921
Mn ×1 at 0.4137 0.4228 0.7484
Mn ×1 at 0.2387 0.2628 0.2468
Mn ×1 at 0.1759 0.1629 0.5054
Mn ×1 at 0.9914 0.0055 0.0001
Mn ×1 at 0.0843 0.0779 0.7492
O ×1 at 0.1745 0.9679 0.1984
O ×1 at 0.7575 0.9566 0.0816
O ×1 at 0.0855 0.8711 0.4266
O ×1 at 0.6541 0.8798 0.3041
O ×1 at 0.0142 0.7902 0.7081
O ×1 at 0.6023 0.7841 0.5736
O ×1 at 0.4008 0.6310 0.0440
O ×1 at 0.4856 0.7086 0.8010
O ×1 at 0.8428 0.6304 0.2008
O ×1 at 0.3307 0.5490 0.3175
O ×1 at 0.9051 0.7136 0.9246
O ×1 at 0.7647 0.5344 0.4393
O ×1 at 0.2637 0.4484 0.5690
O ×1 at 0.0645 0.2990 0.0422
O ×1 at 0.6770 0.4539 0.7058
O ×1 at 0.1635 0.3770 0.8157
O ×1 at 0.4722 0.2945 0.1634
O ×1 at 0.0156 0.2133 0.3342
O ×1 at 0.5694 0.3782 0.9219
O ×1 at 0.4310 0.1874 0.4548
O ×1 at 0.3329 0.1266 0.6820
O ×1 at 0.9310 0.1114 0.5766
O ×1 at 0.2393 0.0442 0.9286
O ×1 at 0.8213 0.0481 0.7958
Volume 70.6 Å³ per formula unit, formation energy -2.026 eV/atom

---

LiMnO2
Space group Pmmn (No. 59), 24 atoms in the conventional cell, origin choice 2
Cell: a = 4.552 Å, b = 8.252 Å, c = 5.568 Å
Li ×4 at 0.7500 0.5893 0.6277
Li ×2 at 0.7500 0.2500 0.1240
Mn ×4 at 0.7500 0.5767 0.1277
Mn ×2 at 0.7500 0.2500 0.6084
O ×2 at 0.7500 0.7500 0.9059
O ×4 at 0.7500 0.0828 0.8677
O ×2 at 0.7500 0.7500 0.3619
O ×4 at 0.7500 0.0852 0.3742
Volume 34.9 Å³ per formula unit, formation energy -2.139 eV/atom

---

Li4Mn3O7
Space group P-1 (No. 2), 28 atoms in the conventional cell
Cell: a = 4.965 Å, b = 4.995 Å, c = 10.454 Å, α = 83.91 °, β = 79.50 °, γ = 73.05 °
Li ×1 at 0.0000 0.5000 0.5000
Li ×2 at 0.5485 0.5112 0.3645
Li ×2 at 0.1060 0.5233 0.2277
Li ×2 at 0.7247 0.4934 0.0623
Li ×1 at 0.5000 0.0000 0.5000
Mn ×2 at 0.9474 0.9769 0.6354
Mn ×2 at 0.6169 0.0248 0.2249
Mn ×2 at 0.2060 0.0075 0.0738
O ×2 at 0.7153 0.7461 0.6392
O ×2 at 0.2159 0.7814 0.5004
O ×2 at 0.8099 0.7897 0.3512
O ×2 at 0.3467 0.8052 0.2284
O ×2 at 0.9658 0.7708 0.0653
O ×2 at 0.5439 0.7643 0.9246
O ×2 at 0.1332 0.7492 0.7727
Volume 121.7 Å³ per formula unit, formation energy -2.181 eV/atom

---

Li3Mn5O8
Space group C2/m (No. 12), 32 atoms in the conventional cell
Cell: a = 10.666 Å, b = 5.812 Å, c = 5.938 Å, β = 123.42 °
Li ×2 at 0.5000 0.5000 0.0000
Li ×4 at 0.2500 0.2500 0.5000
Mn ×2 at 0.5000 0.0000 0.0000
Mn ×2 at 0.0000 0.0000 0.5000
Mn ×4 at 0.2500 0.2500 0.0000
Mn ×2 at 0.0000 0.5000 0.5000
O ×4 at 0.2423 0.0000 0.2113
O ×8 at 0.4954 0.2338 0.7283
O ×4 at 0.2493 0.5000 0.2225
Volume 153.6 Å³ per formula unit, formation energy -2.129 eV/atom

---

Li4Mn3O7
Space group P-1 (No. 2), 28 atoms in the conventional cell
Cell: a = 5.937 Å, b = 6.336 Å, c = 7.486 Å, α = 103.83 °, β = 109.32 °, γ = 102.72 °
Li ×1 at 0.5000 0.0000 0.5000
Li ×2 at 0.6432 0.1398 0.2110
Li ×2 at 0.2400 0.7275 0.0887
Li ×2 at 0.9205 0.4119 0.6359
Li ×1 at 0.0000 0.0000 0.5000
Mn ×2 at 0.8481 0.8601 0.7805
Mn ×2 at 0.2739 0.2800 0.9194
Mn ×2 at 0.4161 0.4227 0.6375
O ×2 at 0.8877 0.1302 0.7221
O ×2 at 0.0838 0.2943 0.4400
O ×2 at 0.6087 0.8366 0.2800
O ×2 at 0.7492 0.9852 0.9974
O ×2 at 0.3101 0.5485 0.8390
O ×2 at 0.4566 0.6912 0.5580
O ×2 at 0.2279 0.4277 0.1575
Volume 122.0 Å³ per formula unit, formation energy -2.177 eV/atom

---

Li15Mn21O43
Space group P1 (No. 1), 79 atoms in the conventional cell
Cell: a = 5.757 Å, b = 5.769 Å, c = 28.647 Å, α = 88.93 °, β = 89.04 °, γ = 61.64 °
Li: neighbours 3 to 6 O at 1.79–2.46 Å
Mn: neighbours 5 to 6 O at 1.75–2.15 Å, 0 to 2 Mn at 2.78–2.81 Å
O: neighbours 2 to 3 Mn at 1.75–2.15 Å, 1 to 3 Li at 1.79–2.46 Å
Volume 837.1 Å³ per formula unit, formation energy -2.014 eV/atom

* * *

Crystal structure (±0.03 eV per atom)

### Li9Mn7O16
Space group P-1 (No. 2), 32 atoms in the conventional cell
Cell: a = 2.944 Å, b = 6.353 Å, c = 15.370 Å, α = 87.91 °, β = 85.49 °, γ = 76.99 °
Li ×2 at 0.5672 0.8749 0.6858; neighbours 5 O at 2.07–2.10 Å
Li ×2 at 0.8024 0.3765 0.4363; neighbours 6 O at 2.06–2.21 Å
Li ×2 at 0.9895 0.8848 0.1773; neighbours 6 O at 1.97–2.35 Å
Li ×2 at 0.6549 0.6421 0.0627; neighbours 6 O at 2.07–2.20 Å
Li ×1 at 0.0000 0.0000 0.0000; neighbours 6 O at 2.03–2.10 Å
Mn ×2 at 0.6691 0.7546 0.8818; neighbours 6 O at 1.78–2.02 Å
Mn ×2 at 0.8961 0.2503 0.6265; neighbours 6 O at 1.90–2.25 Å, 2 Mn at 2.79–2.81 Å
Mn ×1 at 0.5000 0.0000 0.5000; neighbours 6 O at 1.92–2.24 Å, 2 Mn at 2.81 Å
Mn ×2 at 0.6962 0.5080 0.2447; neighbours 6 O at 1.89–2.28 Å, 1 Mn at 2.79 Å
O ×2 at 0.1807 0.7880 0.7944; neighbours 3 Mn at 1.94–2.02 Å, 2 Li at 2.07 Å
O ×2 at 0.3319 0.2980 0.5324; neighbours 3 Mn at 1.92–2.25 Å, 3 Li at 2.07–2.19 Å
O ×2 at 0.5438 0.8027 0.2829; neighbours 3 Mn at 1.90–2.20 Å, 3 Li at 2.07–2.35 Å
O ×2 at 0.7298 0.5483 0.6604; neighbours 3 Mn at 1.92–2.28 Å, 3 Li at 2.06–2.21 Å
O ×2 at 0.9363 0.0498 0.4063; neighbours 3 Mn at 1.92–2.24 Å, 3 Li at 2.08–2.10 Å
O ×2 at 0.1457 0.5543 0.1554; neighbours 3 Mn at 1.89–2.17 Å, 3 Li at 2.08–2.14 Å
O ×2 at 0.8299 0.3091 0.0418; neighbours 2 Mn at 1.91 Å, 4 Li at 2.03–2.20 Å
O ×2 at 0.5198 0.0355 0.9039; neighbours 1 Mn at 1.78 Å, 5 Li at 1.97–2.10 Å
Volume 279.2 Å³ per formula unit, formation energy -69.45 eV per formula unit